Crystal structures (computed, ±0.7 kcal/mol per atom)

### BaSrPrVO6
Space group P-1 (No. 2), 20 atoms in the conventional cell
Cell: a = 5.848 Å, b = 5.872 Å, c = 8.267 Å, α = 89.40 °, β = 89.30 °, γ = 89.82 °
Ba ×2 at 0.5120 0.5033 0.7509; neighbours 12 O at 2.70–3.43 Å
Sr ×2 at 0.0228 0.9948 0.7472; neighbours 12 O at 2.58–3.31 Å
Pr ×1 at 0.5000 0.0000 0.0000; neighbours 6 O at 2.30 Å
Pr ×1 at 0.0000 0.5000 0.5000; neighbours 6 O at 2.30 Å
V ×1 at 0.0000 0.5000 0.0000; neighbours 6 O at 1.88–1.90 Å
V ×1 at 0.5000 0.0000 0.5000; neighbours 6 O at 1.88–1.91 Å
O ×2 at 0.2066 0.2573 0.0426; neighbours 1 V at 1.90 Å, 1 Pr at 2.31 Å, 2 Sr at 2.63–3.11 Å, 2 Ba at 2.78–3.31 Å
O ×2 at 0.6999 0.2494 0.4811; neighbours 1 V at 1.88 Å, 1 Pr at 2.30 Å, 2 Ba at 2.70–2.90 Å, 2 Sr at 2.87–3.26 Å
O ×2 at 0.7582 0.2914 0.0250; neighbours 1 V at 1.88 Å, 1 Pr at 2.30 Å, 2 Ba at 2.71–2.96 Å, 2 Sr at 2.83–3.27 Å
O ×2 at 0.2423 0.1927 0.4616; neighbours 1 V at 1.91 Å, 1 Pr at 2.31 Å, 2 Sr at 2.59–2.91 Å, 2 Ba at 2.87–3.43 Å
O ×2 at 0.0150 0.4325 0.7756; neighbours 1 V at 1.90 Å, 1 Pr at 2.31 Å, 2 Sr at 2.58–3.31 Å, 2 Ba at 2.94–2.98 Å
O ×2 at 0.4663 0.0478 0.7242; neighbours 1 V at 1.89 Å, 1 Pr at 2.31 Å, 2 Sr at 2.62–3.28 Å, 2 Ba at 2.70–3.21 Å
Volume 141.9 Å³ per formula unit, formation energy −710 kcal/mol

### BaSrPrVO6
Space group F-43m (No. 216), 40 atoms in the conventional cell
Cell: a = 8.307 Å
Ba ×4 at 0.2500 0.2500 0.7500; neighbours 12 O at 2.94 Å
Sr ×4 at 0.7500 0.2500 0.7500; neighbours 12 O at 2.94 Å
Pr ×4 at 0.0000 0.0000 0.5000; neighbours 6 O at 2.27 Å
V ×4 at 0.0000 0.5000 0.5000; neighbours 6 O at 1.88 Å
O ×24 at 0.7737 0.5000 0.5000; neighbours 1 V at 1.88 Å, 1 Pr at 2.27 Å, 2 Ba at 2.94 Å, 2 Sr at 2.94 Å
Volume 143.3 Å³ per formula unit, formation energy −705 kcal/mol
Same arrangement of atoms: NaTbEuSbO6, KTbEuWO6, CaEuInSbO6, NaNdMnWO6

### BaSrPrZrO6
Space group P222 (No. 16), 40 atoms in the conventional cell
Cell: a = 8.429 Å, b = 8.483 Å, c = 8.486 Å
Ba ×1 at 0.0000 0.0000 0.5000; neighbours 12 O at 2.87–3.16 Å
Ba ×1 at 0.5000 0.5000 0.0000; neighbours 12 O at 2.86–3.09 Å
Ba ×1 at 0.0000 0.0000 0.0000; neighbours 12 O at 2.73–3.46 Å
Ba ×1 at 0.5000 0.0000 0.5000; neighbours 12 O at 2.71–3.25 Å
Sr ×1 at 0.5000 0.5000 0.5000; neighbours 8 O at 2.60–2.85 Å
Sr ×1 at 0.5000 0.0000 0.0000; neighbours 8 O at 2.52–3.13 Å
Sr ×1 at 0.0000 0.5000 0.0000; neighbours 12 O at 2.58–3.38 Å
Sr ×1 at 0.0000 0.5000 0.5000; neighbours 12 O at 2.54–3.28 Å
Pr ×4 at 0.2510 0.2527 0.7502; neighbours 6 O at 2.19–2.23 Å
Zr ×4 at 0.7488 0.7466 0.2499; neighbours 6 O at 2.08–2.11 Å
O ×4 at 0.7129 0.7606 0.4936; neighbours 1 Zr at 2.09 Å, 1 Pr at 2.20 Å, 2 Ba at 2.71–3.16 Å, 2 Sr at 2.85–3.28 Å
O ×4 at 0.7829 0.9924 0.2394; neighbours 1 Zr at 2.11 Å, 1 Pr at 2.23 Å, 3 Ba at 2.73–3.25 Å, 1 Sr at 3.13 Å
O ×4 at 0.9929 0.7112 0.2878; neighbours 1 Zr at 2.10 Å, 1 Pr at 2.22 Å, 2 Sr at 2.54–3.03 Å, 2 Ba at 3.04–3.46 Å
O ×4 at 0.7904 0.7216 0.0072; neighbours 1 Zr at 2.10 Å, 1 Pr at 2.22 Å, 1 Sr at 2.58 Å, 2 Ba at 2.95–3.09 Å
O ×4 at 0.7041 0.5059 0.2696; neighbours 1 Zr at 2.08 Å, 1 Pr at 2.19 Å, 3 Sr at 2.60–3.38 Å, 1 Ba at 2.86 Å
O ×4 at 0.5069 0.7860 0.2062; neighbours 1 Zr at 2.10 Å, 1 Pr at 2.21 Å, 1 Sr at 2.52 Å, 2 Ba at 2.99–3.08 Å
Volume 151.7 Å³ per formula unit, formation energy −790 kcal/mol

### Ba2TbPrO6
Space group Fm-3m (No. 225), 40 atoms in the conventional cell
Cell: a = 8.674 Å
Ba ×8 at 0.2500 0.2500 0.7500; neighbours 12 O at 3.07 Å
Tb ×4 at 0.0000 0.0000 0.0000; neighbours 6 O at 2.15 Å
Pr ×4 at 0.5000 0.0000 0.0000; neighbours 6 O at 2.19 Å
O ×24 at 0.7524 0.0000 0.0000; neighbours 1 Tb at 2.15 Å, 1 Pr at 2.19 Å, 4 Ba at 3.07 Å
Volume 163.2 Å³ per formula unit, formation energy −752 kcal/mol
Same arrangement of atoms: Cs2AuAsI6, RbK2BiBr6, Cs2TlHgI6, Cs2AgNdF6

* * *

Crystal structure (±0.03 eV per atom)

BaPr2Ti3O10
Space group Cmcm (No. 63), 64 atoms in the conventional cell
Cell: a = 3.889 Å, b = 27.871 Å, c = 7.615 Å
Ba ×4 at 0.0000 0.7572 0.7500; neighbours 9 O at 2.65–3.61 Å
Pr ×4 at 0.5000 0.5730 0.2500; neighbours 12 O at 2.38–3.02 Å
Pr ×4 at 0.0000 0.9201 0.2500; neighbours 12 O at 2.43–3.32 Å
Ti ×8 at 0.0000 0.6466 0.4951; neighbours 6 O at 1.74–2.26 Å
Ti ×4 at 0.0000 0.5000 0.5000; neighbours 6 O at 1.91–1.96 Å
O ×8 at 0.5000 0.7919 0.5479; neighbours 1 Ti at 1.74 Å, 3 Ba at 2.65 Å
O ×8 at 0.0000 0.8684 0.9922; neighbours 2 Ti at 1.99 Å, 2 Pr at 2.43–2.46 Å, 1 Ba at 3.61 Å
O ×4 at 0.5000 0.9832 0.7500; neighbours 2 Ti at 1.96 Å, 4 Pr at 2.50–3.32 Å
O ×8 at 0.0000 0.5670 0.5533; neighbours 2 Ti at 1.91–2.26 Å, 4 Pr at 2.48–3.02 Å
O ×4 at 0.5000 0.8775 0.7500; neighbours 2 Ti at 1.98 Å, 2 Pr at 2.38 Å
O ×4 at 0.0000 0.0000 0.5000; neighbours 2 Ti at 1.94 Å, 4 Pr at 2.79–2.93 Å
O ×4 at 0.0000 0.6476 0.7500; neighbours 2 Ti at 1.94 Å, 2 Pr at 2.71 Å, 1 Ba at 3.05 Å
Volume 206.4 Å³ per formula unit, formation energy -57.00 eV per formula unit